## Mixtures of solids and their lowest-energy products at 0 K (calculated)

AuBr3 + GdBr3: no products of lower energy found

In2Se3 + Np2Se5: no products of lower energy found

CuBr2 + NiBr2: no products of lower energy found

Cr2O3 + 2 Al -> 2 Cr + Al2O3
Formation energies (eV): Cr2O3 -11.75; Al 0.00; Cr 0.00; Al2O3 -17.46.
ΔE = 2×(0.00) + 1×(-17.46) − 1×(-11.75) − 2×(0.00) = -5.71 ± 0.14 eV

3 PtO2 + 4 Tm -> 3 Pt + 2 Tm2O3
Formation energies (eV): PtO2 -1.716; Tm 0.000; Pt 0.000; Tm2O3 -19.699.
ΔE = 3×(0.000) + 2×(-19.699) − 3×(-1.716) − 4×(0.000) ≈ -34.25 ± 0.3 eV

MoTe2 + CuTe: no products of lower energy found


WSe2 + HfSe2: no products of lower energy found
PdCl2 + Cd = Pd + CdCl2   -214 ± 8 kJ/mol
NbF5 + DyF3: no products of lower energy found
Al2Te3 + Dy2Te3: no products of lower energy found
Cs2Te + 3 GeTe = 2 Ge + Cs2GeTe4   -90 ± 30 kJ/mol
4 HF + Hf = 2 H2 + HfF4   -678 ± 50 kJ/mol